Crystal structures (calculated, from a machine-learned potential, ±0.03 eV/atom)

BaI2
Space group P-62m (No. 189), 9 atoms in the conventional cell
Cell: a = 9.067 Å, c = 5.123 Å
Ba ×1 at 0.0000 0.0000 0.0000; neighbours 9 I at 3.46–3.69 Å
Ba ×2 at 0.6667 0.3333 0.5000; neighbours 9 I at 3.42–3.76 Å
I ×3 at 0.5930 0.0000 0.0000; neighbours 5 Ba at 3.69–3.76 Å
I ×3 at 0.0000 0.2566 0.5000; neighbours 4 Ba at 3.42–3.46 Å
Volume 121.6 Å³ per formula unit, formation energy −2.107 eV/atom
Same arrangement of atoms: Na2O, US2, USe2, BaCl2

KBa2I5
Space group P2_1/c (No. 14), 32 atoms in the conventional cell
Cell: a = 10.180 Å, b = 9.124 Å, c = 14.590 Å, β = 90.23 °
K ×4 at 0.4957 0.5341 0.3265; neighbours 8 I at 3.52–3.99 Å
Ba ×4 at 0.9995 0.5277 0.3221; neighbours 8 I at 3.51–3.60 Å
Ba ×4 at 0.7450 0.5793 0.0071; neighbours 8 I at 3.35–4.46 Å
I ×4 at 0.4553 0.6703 0.0998; neighbours 2 Ba at 3.35–3.43 Å, 2 K at 3.52–3.56 Å
I ×4 at 0.7738 0.3299 0.1835; neighbours 3 Ba at 3.45–3.60 Å, 2 K at 3.85–3.99 Å
I ×4 at 0.7609 0.8031 0.2785; neighbours 4 Ba at 3.51–4.46 Å, 2 K at 3.69–3.72 Å
I ×4 at 0.7669 0.9639 0.0016; neighbours 3 Ba at 3.52–3.54 Å, 2 K at 3.73–3.75 Å
I ×4 at 0.9562 0.1655 0.4026; neighbours 4 Ba at 3.40–3.54 Å
Volume 338.8 Å³ per formula unit, formation energy −2.003 eV/atom

KBa2IO6
Space group Fm-3m (No. 225), 40 atoms in the conventional cell
Cell: a = 8.576 Å
K ×4 at 0.0000 0.5000 0.5000; neighbours 6 O at 2.42 Å
Ba ×8 at 0.7500 0.2500 0.2500; neighbours 12 O at 3.04 Å
I ×4 at 0.0000 0.5000 0.0000; neighbours 6 O at 1.87 Å
O ×24 at 0.7177 0.0000 0.0000; neighbours 1 I at 1.87 Å, 1 K at 2.42 Å, 4 Ba at 3.04 Å
Volume 157.7 Å³ per formula unit, formation energy −2.000 eV/atom
Same arrangement of atoms: Ba2TbNbO6, Rb2KScCl6, Rb2InSbF6, Rb2TlAlBr6

BaLaI5
Space group P-1 (No. 2), 14 atoms in the conventional cell
Cell: a = 7.980 Å, b = 7.988 Å, c = 12.134 Å, α = 72.83 °, β = 72.77 °, γ = 70.47 °
Ba ×2 at 0.4714 0.5289 0.7503; neighbours 7 I at 3.41–3.88 Å
La ×1 at 0.0000 0.0000 0.5000; neighbours 6 I at 3.10–3.16 Å
La ×1 at 0.0000 0.0000 0.0000; neighbours 6 I at 3.10–3.16 Å
I ×2 at 0.1004 0.3597 0.8632; neighbours 1 La at 3.10 Å, 1 Ba at 3.41 Å
I ×2 at 0.5906 0.2258 0.0032; neighbours 1 La at 3.16 Å, 2 Ba at 3.46–3.87 Å
I ×2 at 0.3602 0.1005 0.3634; neighbours 1 La at 3.10 Å, 1 Ba at 3.41 Å
I ×2 at 0.0901 0.9075 0.7506; neighbours 2 La at 3.15 Å, 1 Ba at 3.50 Å
I ×2 at 0.7744 0.4092 0.4972; neighbours 1 La at 3.16 Å, 2 Ba at 3.46–3.88 Å
Volume 339.8 Å³ per formula unit, formation energy −1.756 eV/atom

Ba2LaI7
Space group P2_1 (No. 4), 40 atoms in the conventional cell
Cell: a = 8.215 Å, b = 14.933 Å, c = 14.727 Å, β = 101.51 °
Ba ×2 at 0.2523 0.5382 0.7228; neighbours 8 I at 3.46–4.05 Å
Ba ×2 at 0.2629 0.1309 0.8576; neighbours 8 I at 3.42–3.64 Å
Ba ×2 at 0.2602 0.7900 0.3494; neighbours 8 I at 3.43–3.90 Å
Ba ×2 at 0.2163 0.3630 0.2598; neighbours 8 I at 3.51–3.92 Å
La ×2 at 0.3473 0.8444 0.9490; neighbours 6 I at 3.11–3.20 Å
La ×2 at 0.3266 0.0766 0.4564; neighbours 6 I at 3.10–3.20 Å
I ×2 at 0.4251 0.7131 0.6046; neighbours 1 La at 3.14 Å, 3 Ba at 3.58–3.92 Å
I ×2 at 0.4070 0.4234 0.5055; neighbours 1 La at 3.14 Å, 3 Ba at 3.70–4.05 Å
I ×2 at 0.4399 0.5095 0.9697; neighbours 1 La at 3.12 Å, 2 Ba at 3.64–3.68 Å
I ×2 at 0.3673 0.1809 0.6415; neighbours 1 La at 3.10 Å, 2 Ba at 3.45–3.54 Å
I ×2 at 0.3372 0.2381 0.0808; neighbours 1 La at 3.14 Å, 2 Ba at 3.53–3.60 Å
I ×2 at 0.3448 0.7364 0.1294; neighbours 1 La at 3.11 Å, 2 Ba at 3.54–3.56 Å
I ×2 at 0.3729 0.9314 0.7538; neighbours 1 La at 3.20 Å, 2 Ba at 3.55–3.57 Å
I ×2 at 0.3116 0.0039 0.2504; neighbours 1 La at 3.20 Å, 2 Ba at 3.56 Å
I ×2 at 0.1096 0.3411 0.8020; neighbours 3 Ba at 3.42–3.47 Å
I ×2 at 0.0950 0.5795 0.3119; neighbours 3 Ba at 3.43–3.54 Å
I ×2 at 0.0975 0.6952 0.8595; neighbours 1 La at 3.14 Å, 2 Ba at 3.49–3.77 Å
I ×2 at 0.9579 0.7153 0.6003; neighbours 1 La at 3.11 Å, 2 Ba at 3.51–3.79 Å
I ×2 at 0.0272 0.9634 0.9436; neighbours 1 La at 3.16 Å, 2 Ba at 3.55–3.58 Å
I ×2 at 0.9536 0.4385 0.5358; neighbours 1 La at 3.11 Å, 2 Ba at 3.47–3.62 Å
Volume 442.6 Å³ per formula unit, formation energy −1.888 eV/atom

BaLaI5
Space group P2_1/c (No. 14), 28 atoms in the conventional cell
Cell: a = 6.302 Å, b = 16.879 Å, c = 11.740 Å, β = 103.67 °
Ba ×4 at 0.5020 0.9783 0.2490; neighbours 8 I at 3.51–3.62 Å
La ×4 at 0.7337 0.7334 0.1018; neighbours 7 I at 3.12–3.40 Å
I ×4 at 0.0167 0.0793 0.2696; neighbours 1 La at 3.22 Å, 2 Ba at 3.56–3.62 Å
I ×4 at 0.8460 0.8118 0.3563; neighbours 2 La at 3.19–3.22 Å, 1 Ba at 3.59 Å
I ×4 at 0.7397 0.2951 0.3523; neighbours 2 La at 3.32–3.40 Å, 1 Ba at 3.53 Å
I ×4 at 0.7064 0.9105 0.0100; neighbours 1 La at 3.17 Å, 2 Ba at 3.54 Å
I ×4 at 0.3884 0.6026 0.0048; neighbours 1 La at 3.12 Å, 2 Ba at 3.51–3.52 Å
Volume 303.4 Å³ per formula unit, formation energy −1.813 eV/atom

Ba2LaI7
Space group P2_1/c (No. 14), 40 atoms in the conventional cell
Cell: a = 9.689 Å, b = 12.051 Å, c = 17.464 Å, β = 119.91 °
Ba ×4 at 0.2118 0.7982 0.9782; neighbours 8 I at 3.34–4.48 Å
Ba ×4 at 0.3516 0.1444 0.7038; neighbours 8 I at 3.39–3.79 Å
La ×4 at 0.9465 0.1117 0.7874; neighbours 7 I at 3.19–3.38 Å
I ×4 at 0.7225 0.0222 0.8600; neighbours 1 La at 3.20 Å, 2 Ba at 3.36–3.57 Å
I ×4 at 0.5934 0.3616 0.8428; neighbours 3 Ba at 3.34–3.61 Å
I ×4 at 0.9065 0.7628 0.0259; neighbours 1 La at 3.21 Å, 2 Ba at 3.48–3.79 Å
I ×4 at 0.3105 0.0359 0.8809; neighbours 1 La at 3.19 Å, 3 Ba at 3.56–4.48 Å
I ×4 at 0.0309 0.5490 0.8866; neighbours 1 La at 3.24 Å, 2 Ba at 3.42–3.44 Å
I ×4 at 0.3918 0.6867 0.8723; neighbours 1 La at 3.20 Å, 2 Ba at 3.39 Å
I ×4 at 0.0928 0.3337 0.7413; neighbours 2 La at 3.31–3.38 Å, 2 Ba at 3.51–3.68 Å
Volume 441.9 Å³ per formula unit, formation energy −1.883 eV/atom

BaLaI5
Space group C2/c (No. 15), 28 atoms in the conventional cell
Cell: a = 6.330 Å, b = 22.029 Å, c = 7.836 Å, β = 93.34 °
Ba ×4 at 0.0000 0.6734 0.2500; neighbours 10 I at 3.55–4.02 Å
La ×4 at 0.0000 0.9205 0.2500; neighbours 8 I at 3.23–3.37 Å
I ×8 at 0.2496 0.5353 0.3964; neighbours 2 La at 3.23–3.26 Å, 1 Ba at 3.59 Å
I ×8 at 0.9969 0.8057 0.5088; neighbours 1 La at 3.24 Å, 3 Ba at 3.55–3.79 Å
I ×4 at 0.0000 0.6325 0.7500; neighbours 2 La at 3.37 Å, 2 Ba at 4.02 Å
Volume 272.7 Å³ per formula unit, formation energy −1.867 eV/atom

---

Crystal structure (±0.7 kcal/mol per atom)

BaLaI5
Space group P2_1 (No. 4), 28 atoms in the conventional cell
Cell: a = 8.006 Å, b = 12.430 Å, c = 11.471 Å, β = 93.50 °
Ba ×2 at 0.5883 0.0032 0.1887; neighbours 7 I at 3.45–3.85 Å
Ba ×2 at 0.9343 0.3562 0.4150; neighbours 8 I at 3.47–3.74 Å
La ×2 at 0.5012 0.6086 0.3925; neighbours 8 I at 3.16–3.53 Å
La ×2 at 0.0204 0.1682 0.9146; neighbours 8 I at 3.13–3.43 Å
I ×2 at 0.4935 0.8280 0.5624; neighbours 2 La at 3.36–3.53 Å, 1 Ba at 3.47 Å
I ×2 at 0.6974 0.5031 0.1885; neighbours 2 La at 3.18–3.32 Å, 1 Ba at 3.62 Å
I ×2 at 0.6615 0.2738 0.7954; neighbours 2 La at 3.20–3.37 Å, 1 Ba at 3.49 Å
I ×2 at 0.7422 0.5540 0.6130; neighbours 1 La at 3.16 Å, 2 Ba at 3.65–3.74 Å
I ×2 at 0.8457 0.2226 0.1468; neighbours 1 La at 3.16 Å, 2 Ba at 3.47–3.53 Å
I ×2 at 0.8066 0.0770 0.4480; neighbours 1 La at 3.18 Å, 3 Ba at 3.48–3.73 Å
I ×2 at 0.6512 0.7113 0.9306; neighbours 1 La at 3.13 Å, 1 Ba at 3.45 Å
I ×2 at 0.8330 0.7659 0.3320; neighbours 2 La at 3.36–3.40 Å, 2 Ba at 3.54–3.85 Å
I ×2 at 0.7998 0.9871 0.7673; neighbours 2 La at 3.27–3.30 Å, 1 Ba at 3.48 Å
I ×2 at 0.9750 0.9400 0.0775; neighbours 2 La at 3.38–3.43 Å, 1 Ba at 3.51 Å
Volume 284.9 Å³ per formula unit, formation energy -295 kcal/mol